## Relaxed crystal structure (calculated, ±0.03 eV per atom)

AsSe3Cl3F6
Space group P2_1/c (No. 14), 52 atoms in the conventional cell
Cell: a = 11.693 Å, b = 7.782 Å, c = 12.207 Å, β = 106.70 °
As ×4 at 0.7436 0.7895 0.0016
Se ×4 at 0.1609 0.6505 0.1394
Se ×4 at 0.8927 0.3786 0.2806
Se ×4 at 0.3619 0.5736 0.2786
Cl ×4 at 0.3735 0.7827 0.3903
Cl ×4 at 0.4761 0.8402 0.6819
Cl ×4 at 0.9770 0.2697 0.1584
F ×4 at 0.8356 0.9104 0.9448
F ×4 at 0.6513 0.6671 0.0574
F ×4 at 0.7878 0.9075 0.1268
F ×4 at 0.1424 0.3545 0.9458
F ×4 at 0.6985 0.6717 0.8751
F ×4 at 0.6286 0.9321 0.9479
Volume 266.0 Å³ per formula unit, formation energy -17.89 eV per formula unit

* * *

## Mixtures of solids and their lowest-energy products at 0 K

As2Se3 + 2 Lu -> 2 As + Lu2Se3
Formation energies (kcal/mol): As2Se3 -16; Lu 0; As 0; Lu2Se3 -244.
ΔE = 2×(0) + 1×(-244) − 1×(-16) − 2×(0) = -228 ± 6 kcal/mol

3 PbI2 + 2 Tm -> 3 Pb + 2 TmI3
Formation energies (kcal/mol): PbI2 -42; Tm 0; Pb 0; TmI3 -137.
ΔE = 3×(0) + 2×(-137) − 3×(-42) − 2×(0) = -148 ± 5 kcal/mol

Nd2S3 + 2 Pm -> Nd + NdS + 2 PmS
Formation energies (kcal/mol): Nd2S3 -279.2; Pm 0.0; Nd 0.0; NdS -109.4; PmS -110.5.
ΔE = 1×(0.0) + 1×(-109.4) + 2×(-110.5) − 1×(-279.2) − 2×(0.0) ≈ -51 ± 6 kcal/mol

7 K2Se + 21 CuSe -> CuSe2 + 2 K2Se3 + 10 KCu2Se2
Formation energies (kcal/mol): K2Se -88.59; CuSe -9.99; CuSe2 -11.66; K2Se3 -108.83; KCu2Se2 -75.62.
ΔE = 1×(-11.66) + 2×(-108.83) + 10×(-75.62) − 7×(-88.59) − 21×(-9.99) ≈ -156 ± 30 kcal/mol

CrI3 + Bi: no products of lower energy found

H2Se + Sr -> H2 + SrSe
Formation energies (kcal/mol): H2Se 0; Sr 0; H2 0; SrSe -110.
ΔE = 1×(0) + 1×(-110) − 1×(0) − 1×(0) = -110 ± 5 kcal/mol

In2O3 + 2 Ce -> 2 In + Ce2O3
Formation energies (kcal/mol): In2O3 -222; Ce 0; In 0; Ce2O3 -433.
ΔE = 2×(0) + 1×(-433) − 1×(-222) − 2×(0) = -211 ± 3 kcal/mol

FeBr2 + W: no products of lower energy found

* * *

## Median bond lengths in relaxed crystals

As(V)–Se: neighbours 4; average length, median 2.32 Å; average length, middle 80% 2.32–2.33 Å; crystals 4; example Cs3AsSe4.

* * *

## Mixtures of solids and their lowest-energy products at 0 K

As2Se3 + 2 Bi ⟶ 2 As + Bi2Se3
Formation energies (kcal/mol): As2Se3 -16; Bi 0; As 0; Bi2Se3 -35.
ΔE = 2×(0) + 1×(-35) − 1×(-16) − 2×(0) = -19 ± 6 kcal/mol

TiCl4 + YCl3: no products of lower energy found

MnO2 + SiO2: no products of lower energy found

* * *

## Isostructural TAsSe, T = Pr, Sm, Ho, Er and Tm, P2_1/m (No. 11) (±0.7 kcal/mol per atom)

compound: PrAsSe, SmAsSe, HoAsSe, ErAsSe, TmAsSe
a (Å): 4.057, 3.994, 3.900, 3.886, 3.875
b (Å): 3.971, 3.924, 3.868, 3.858, 3.843
c (Å): 8.841, 8.726, 8.562, 8.534, 8.520
β (°): 91.0, 90.9, 90.7, 90.7, 90.7
volume per formula unit (Å³): 71.2, 68.4, 64.6, 64.0, 63.4
energy of formation (kcal/mol): -119, -117, -116, -115, -113

* * *

## As2Se3 polymorphs (±7 meV/atom)

A) C2/m, 116.6 Å³ per formula unit, energy above the lowest 24 meV/atom; a = 13.441 Å, b = 3.708 Å, c = 9.396 Å, β = 95.3 °
   As (0.888, 0.500, 0.566): 3 Se at 2.42–2.51 Å
   As (0.796, 0.000, 0.862): 6 Se at 2.51–2.85 Å
   Se (0.971, 0.000, 0.713): 3 As at 2.51–2.85 Å
   Se (0.727, 0.500, 0.663): 3 As at 2.42–2.74 Å
   Se (0.629, 0.000, 0.963): 3 As at 2.51–2.62 Å

B) P2_1/c, 125.4 Å³ per formula unit, energy above the lowest 0 meV/atom; a = 4.242 Å, b = 9.827 Å, c = 12.717 Å, β = 108.9 °
   As (0.869, 0.197, 0.264): 3 Se at 2.41–2.44 Å
   As (0.605, 0.326, 0.490): 3 Se at 2.39–2.45 Å
   Se (0.372, 0.118, 0.403): 2 As at 2.39–2.41 Å
   Se (0.820, 0.412, 0.347): 2 As at 2.41–2.43 Å
   Se (0.064, 0.299, 0.122): 2 As at 2.44 Å